Crystal structures (calculated, machine-learned potential, ±1.2 kcal/mol per atom)

HgUO3
Space group Pm-3m (No. 221), 5 atoms in the conventional cell
Cell: a = 4.236 Å
U ×1 at 0.5000 0.5000 0.5000; neighbours 6 O at 2.12 Å
Hg ×1 at 0.0000 0.0000 0.0000
O ×3 at 0.5000 0.5000 0.0000; neighbours 2 U at 2.12 Å
Volume 76.0 Å³ per formula unit, formation energy −272 kcal/mol

HfTiP2SO12
Space group P1 (No. 1), 102 atoms in the conventional cell
Cell: a = 8.574 Å, b = 8.584 Å, c = 22.245 Å, α = 89.47 °, β = 89.86 °, γ = 60.11 °
Hf: neighbours 6 O at 1.98–2.19 Å
Ti: neighbours 6 O at 1.83–2.15 Å
P: neighbours 4 O at 1.51–1.54 Å
S: neighbours 4 O at 1.45–1.48 Å
O: neighbours 0 to 1 P at 1.51–1.54 Å, 0 to 1 Ti at 1.83–2.15 Å, 0 to 1 S at 1.45–1.48 Å, 0 to 1 Hf at 1.98–2.19 Å
Volume 236.6 Å³ per formula unit, formation energy −1055 kcal/mol

Co4CN4
Space group Pnma (No. 62), 36 atoms in the conventional cell
Cell: a = 9.681 Å, b = 2.764 Å, c = 11.316 Å
Co ×4 at 0.1135 0.2500 0.1502; neighbours 4 N at 1.90 Å, 3 Co at 2.48–2.56 Å
Co ×4 at 0.8658 0.2500 0.0948; neighbours 5 N at 1.96 Å, 3 Co at 2.48–2.50 Å
Co ×4 at 0.4350 0.2500 0.8545; neighbours 1 C at 1.91 Å, 5 N at 2.00–2.25 Å, 1 Co at 2.56 Å
Co ×4 at 0.1823 0.2500 0.7257; neighbours 5 N at 1.93–2.12 Å, 5 Co at 2.50–2.56 Å
C ×4 at 0.3537 0.2500 0.0088; neighbours 2 N at 1.34 Å, 1 Co at 1.91 Å
N ×4 at 0.7069 0.2500 0.2024; neighbours 6 Co at 1.90–2.05 Å
N ×4 at 0.0203 0.2500 0.8301; neighbours 6 Co at 1.91–2.25 Å
N ×4 at 0.2151 0.2500 0.0067; neighbours 1 C at 1.34 Å, 3 Co at 1.90–1.96 Å
N ×4 at 0.4202 0.2500 0.1135; neighbours 1 C at 1.35 Å, 4 Co at 2.00–2.12 Å
Volume 75.7 Å³ per formula unit, formation energy 73 kcal/mol


Crystal structures (±0.05 eV/atom)

MgMn2O2F2
Space group Amm2 (No. 38), 14 atoms in the conventional cell
Cell: a = 3.851 Å, b = 3.426 Å, c = 13.677 Å
Mg ×2 at 0.0000 0.0000 0.5816
Mn ×2 at 0.0000 0.5000 0.3463
Mn ×2 at 0.5000 0.5000 0.7092
O ×2 at 0.0000 0.5000 0.6570
O ×2 at 0.5000 0.5000 0.3005
F ×2 at 0.0000 0.0000 0.4376
F ×2 at 0.5000 0.0000 0.5800
Volume 90.2 Å³ per formula unit, formation energy -2.668 eV/atom

---

MgSi
Space group C2/m (No. 12), 24 atoms in the conventional cell
Cell: a = 9.069 Å, b = 4.385 Å, c = 11.938 Å, β = 101.38 °
Mg ×4 at 0.1340 0.0000 0.9182
Mg ×4 at 0.4728 0.0000 0.2901
Mg ×4 at 0.2811 0.5000 0.5988
Si ×4 at 0.3231 0.5000 0.8406
Si ×4 at 0.4092 0.5000 0.4062
Si ×4 at 0.0739 0.5000 0.0928
Volume 38.8 Å³ per formula unit, formation energy 0.093 eV/atom

---

AgCaO2
Space group P4/mmm (No. 123), 4 atoms in the conventional cell
Cell: a = 3.332 Å, c = 4.623 Å
Ca ×1 at 0.0000 0.0000 0.5000
Ag ×1 at 0.5000 0.5000 0.0000
O ×1 at 0.0000 0.0000 0.0000
O ×1 at 0.5000 0.5000 0.5000
Volume 51.3 Å³ per formula unit, formation energy -1.664 eV/atom

---

Sr3Co2N4
Space group C2/c (No. 15), 36 atoms in the conventional cell
Cell: a = 11.032 Å, b = 8.594 Å, c = 5.585 Å, β = 94.03 °
Sr ×8 at 0.6238 0.3656 0.0574
Sr ×4 at 0.5000 0.0978 0.7500
Co ×8 at 0.2912 0.8740 0.5766
N ×8 at 0.6227 0.3164 0.5264
N ×8 at 0.3280 0.9373 0.8990
Volume 132.0 Å³ per formula unit, formation energy -0.346 eV/atom